Relaxed crystal structures (computed, ±0.7 kcal/mol per atom)

### ZnYbO3
Space group Pm-3m (No. 221), 5 atoms in the conventional cell
Cell: a = 3.773 Å
Yb ×1 at 0.5000 0.5000 0.5000; neighbours 12 O at 2.67 Å
Zn ×1 at 0.0000 0.0000 0.0000; neighbours 6 O at 1.89 Å
O ×3 at 0.0000 0.0000 0.5000; neighbours 2 Zn at 1.89 Å, 4 Yb at 2.67 Å
Volume 53.7 Å³ per formula unit, formation energy -220 kcal/mol

### ZnO
Space group F-43m (No. 216), 8 atoms in the conventional cell
Cell: a = 4.552 Å
Zn ×4 at 0.7500 0.7500 0.2500; neighbours 4 O at 1.97 Å
O ×4 at 0.5000 0.5000 0.5000; neighbours 4 Zn at 1.97 Å
Volume 23.6 Å³ per formula unit, formation energy -84 kcal/mol

### ZnO2
Space group P-3m1 (No. 164), 3 atoms in the conventional cell
Cell: a = 3.157 Å, c = 3.714 Å
Zn ×1 at 0.0000 0.0000 0.0000; neighbours 6 O at 2.04 Å
O ×2 at 0.6667 0.3333 0.7525; neighbours 3 Zn at 2.04 Å
Volume 32.1 Å³ per formula unit, formation energy -20 kcal/mol

ZnO2
Space group P1 (No. 1), 12 atoms in the conventional cell
Cell: a = 3.253 Å, b = 5.381 Å, c = 8.332 Å, α = 75.07 °, β = 85.31 °, γ = 86.02 °
Zn ×1 at 0.0992 0.7912 0.3494
Zn ×1 at 0.5144 0.5757 0.6871
Zn ×1 at 0.5396 0.1224 0.0436
Zn ×1 at 0.9595 0.5941 0.0425
O ×1 at 0.4148 0.2538 0.2617
O ×1 at 0.9778 0.1076 0.6255
O ×1 at 0.6129 0.4868 0.2634
O ×1 at 0.7494 0.0329 0.7484
O ×1 at 0.0509 0.9235 0.0907
O ×1 at 0.4875 0.4884 0.9304
O ×1 at 0.5591 0.0185 0.3795
O ×1 at 0.0349 0.6052 0.5779
Volume 35.1 Å³ per formula unit, formation energy -63 kcal/mol

---

ZnO
Space group P6_3/mmc (No. 194), 4 atoms in the conventional cell
Cell: a = 2.965 Å, c = 5.121 Å
Zn ×2 at 0.0000 0.0000 0.0000
O ×2 at 0.3333 0.6667 0.2500
Volume 19.5 Å³ per formula unit, formation energy -75 kcal/mol
Same arrangement of atoms: PbTe, LiI, PbS, VS

---

ZnO
Space group Fm-3m (No. 225), 8 atoms in the conventional cell
Cell: a = 4.256 Å
Zn ×4 at 0.5000 0.0000 0.5000
O ×4 at 0.5000 0.0000 0.0000
Volume 19.3 Å³ per formula unit, formation energy -80 kcal/mol
Same arrangement of atoms: SrO, ThN, RbF, MgCd

---

ZnO
Space group Pm-3m (No. 221), 2 atoms in the conventional cell
Cell: a = 2.639 Å
Zn ×1 at 0.0000 0.0000 0.0000
O ×1 at 0.5000 0.5000 0.5000
Volume 18.4 Å³ per formula unit, formation energy -49 kcal/mol
Same arrangement of atoms: NaCl, CeSe, RbCl, FeSe

---

ZnO
Space group P4_2/mnm (No. 136), 8 atoms in the conventional cell
Cell: a = 5.508 Å, c = 3.251 Å
Zn ×4 at 0.6813 0.6813 0.5000
O ×4 at 0.3171 0.6829 0.5000
Volume 24.7 Å³ per formula unit, formation energy -83 kcal/mol
Same arrangement of atoms: BN, BeO

---

ZnO
Space group P1 (No. 1), 80 atoms in the conventional cell
Cell: a = 9.666 Å, b = 9.776 Å, c = 10.735 Å, α = 90.99 °, β = 91.68 °, γ = 94.02 °
Zn: neighbours 3 to 5 O at 1.84–2.32 Å
O: neighbours 3 to 4 Zn at 1.84–2.32 Å
Volume 25.3 Å³ per formula unit, formation energy -72 kcal/mol

---

ZnZrO3
Space group R3 (No. 146), 15 atoms in the conventional cell
Cell: a = 5.123 Å, c = 7.727 Å
Zr ×3 at 0.3333 0.6667 0.1673
Zn ×3 at 0.3333 0.6667 0.5905
O ×9 at 0.3705 0.0224 0.0251
Volume 58.5 Å³ per formula unit, formation energy -318 kcal/mol
Same arrangement of atoms: ZnHfO3

---

ZnZrO3
Space group R-3 (No. 148), 30 atoms in the conventional cell
Cell: a = 5.352 Å, c = 13.998 Å
Zr ×6 at 0.6667 0.3333 0.1896
Zn ×6 at 0.3333 0.6667 0.3054
O ×18 at 0.3037 0.2991 0.2481
Volume 57.9 Å³ per formula unit, formation energy -333 kcal/mol
Same arrangement of atoms: ScBiO3, MnZrO3, YbTiO3